## Crystal structures (computed, ±0.7 kcal/mol per atom)

Zn2SiO4
Space group Imma (No. 74), 56 atoms in the conventional cell
Cell: a = 5.721 Å, b = 11.467 Å, c = 8.347 Å
Zn ×4 at 0.5000 0.0000 0.5000; neighbours 6 O at 2.06–2.15 Å
Zn ×4 at 0.5000 0.7500 0.5314; neighbours 6 O at 2.05–2.12 Å
Zn ×8 at 0.2500 0.8739 0.2500; neighbours 6 O at 2.04–2.16 Å
Si ×8 at 0.0000 0.3794 0.3830; neighbours 4 O at 1.63–1.69 Å
O ×4 at 0.5000 0.7500 0.2857; neighbours 5 Zn at 2.04 Å
O ×4 at 0.0000 0.2500 0.2850; neighbours 2 Si at 1.69 Å, 1 Zn at 2.12 Å
O ×8 at 0.0000 0.0119 0.2567; neighbours 1 Si at 1.63 Å, 3 Zn at 2.13 Å
O ×16 at 0.2367 0.8771 0.5082; neighbours 1 Si at 1.63 Å, 3 Zn at 2.06–2.16 Å
Volume 68.5 Å³ per formula unit, formation energy -382 kcal/mol

LiZr2P3O12
Space group P2_1/c (No. 14), 72 atoms in the conventional cell
Cell: a = 8.810 Å, b = 8.929 Å, c = 15.055 Å, β = 124.95 °
Li ×4 at 0.4699 0.7769 0.6775; neighbours 4 O at 1.95–2.00 Å
Zr ×4 at 0.6441 0.5454 0.3896; neighbours 6 O at 2.00–2.12 Å
Zr ×4 at 0.8713 0.5262 0.1221; neighbours 6 O at 2.04–2.08 Å
P ×4 at 0.0470 0.7508 0.0116; neighbours 4 O at 1.52–1.54 Å
P ×4 at 0.7436 0.8774 0.1470; neighbours 4 O at 1.52–1.54 Å
P ×4 at 0.4689 0.6003 0.8547; neighbours 4 O at 1.51–1.55 Å
O ×4 at 0.2053 0.2126 0.3299; neighbours 1 P at 1.52 Å, 1 Zr at 2.07 Å
O ×4 at 0.9463 0.3563 0.0642; neighbours 1 P at 1.52 Å, 1 Zr at 2.04 Å
O ×4 at 0.0950 0.4790 0.2760; neighbours 1 P at 1.52 Å, 1 Zr at 2.05 Å
O ×4 at 0.2977 0.8926 0.3555; neighbours 1 P at 1.52 Å, 1 Zr at 2.08 Å
O ×4 at 0.0179 0.6703 0.0893; neighbours 1 P at 1.52 Å, 1 Zr at 2.07 Å
O ×4 at 0.6764 0.5853 0.5303; neighbours 1 P at 1.54 Å, 1 Zr at 2.00 Å
O ×4 at 0.5000 0.7468 0.3192; neighbours 1 P at 1.55 Å, 1 Li at 2.00 Å, 1 Zr at 2.10 Å
O ×4 at 0.8913 0.6364 0.4431; neighbours 1 P at 1.53 Å, 1 Zr at 2.01 Å
O ×4 at 0.6398 0.5584 0.9647; neighbours 1 P at 1.51 Å, 1 Zr at 2.08 Å
O ×4 at 0.4170 0.4041 0.3416; neighbours 1 P at 1.54 Å, 1 Li at 2.00 Å, 1 Zr at 2.11 Å
O ×4 at 0.5586 0.5197 0.2272; neighbours 1 P at 1.54 Å, 1 Li at 1.95 Å, 1 Zr at 2.12 Å
O ×4 at 0.7657 0.3337 0.4212; neighbours 1 P at 1.54 Å, 1 Li at 1.99 Å, 1 Zr at 2.09 Å
Volume 242.7 Å³ per formula unit, formation energy -1263 kcal/mol

K
Space group P6_3/mmc (No. 194), 4 atoms in the conventional cell
Cell: a = 4.625 Å, c = 15.066 Å
K ×2 at 0.0000 0.0000 0.0000; neighbours 12 K at 4.62 Å
K ×2 at 0.3333 0.6667 0.7500; neighbours 12 K at 4.62 Å
Volume 69.8 Å³ per formula unit, formation energy 0 kcal/mol

Li2Ba3Mo4P6Cl2O28
Space group P2_12_12_1 (No. 19), 180 atoms in the conventional cell
Cell: a = 9.163 Å, b = 15.577 Å, c = 18.049 Å
Ba ×4 at 0.4926 0.5552 0.8307; neighbours 7 O at 2.63–3.18 Å, 2 Cl at 2.99–3.06 Å
Ba ×4 at 0.4277 0.0379 0.9338; neighbours 7 O at 2.52–3.55 Å, 2 Cl at 3.08–3.12 Å
Ba ×4 at 0.0553 0.5117 0.5918; neighbours 8 O at 2.64–3.60 Å, 2 Cl at 3.09–3.15 Å
Li ×4 at 0.8488 0.9520 0.7196; neighbours 3 O at 1.80–2.01 Å, 1 Cl at 2.53 Å
Li ×4 at 0.1038 0.0960 0.6131; neighbours 4 O at 1.88–2.31 Å, 1 Cl at 2.81 Å
Mo ×4 at 0.7887 0.7211 0.7489; neighbours 6 O at 1.68–2.09 Å
Mo ×4 at 0.2885 0.8088 0.7519; neighbours 6 O at 1.68–2.07 Å
Mo ×4 at 0.7846 0.7940 0.5017; neighbours 6 O at 1.68–2.11 Å
Mo ×4 at 0.2115 0.2947 0.4993; neighbours 6 O at 1.68–2.10 Å
P ×4 at 0.6892 0.9945 0.0576; neighbours 4 O at 1.51–1.57 Å
P ×4 at 0.5316 0.7768 0.8771; neighbours 4 O at 1.52–1.54 Å
P ×4 at 0.9585 0.2474 0.8749; neighbours 4 O at 1.51–1.55 Å
P ×4 at 0.9623 0.2394 0.1263; neighbours 4 O at 1.52–1.55 Å
P ×4 at 0.9642 0.2738 0.6245; neighbours 4 O at 1.52–1.54 Å
P ×4 at 0.6776 0.4904 0.2312; neighbours 4 O at 1.50–1.57 Å
Cl ×4 at 0.3355 0.5062 0.6871; neighbours 1 Li at 2.53 Å, 3 Ba at 3.06–3.12 Å
Cl ×4 at 0.3271 0.0088 0.5375; neighbours 1 Li at 2.81 Å, 3 Ba at 2.99–3.15 Å
O ×4 at 0.9519 0.6810 0.3224; neighbours 1 P at 1.52 Å, 1 Mo at 2.02 Å
O ×4 at 0.9399 0.7992 0.4204; neighbours 1 P at 1.54 Å, 1 Mo at 2.05 Å, 1 Ba at 2.82 Å
O ×4 at 0.8105 0.6924 0.9739; neighbours 1 Mo at 1.68 Å, 1 Li at 2.31 Å
O ×4 at 0.2918 0.9761 0.3505; neighbours 1 P at 1.52 Å, 2 Ba at 2.52–2.64 Å
O ×4 at 0.3719 0.3166 0.0767; neighbours 1 P at 1.55 Å, 1 Mo at 2.04 Å, 1 Ba at 2.77 Å
O ×4 at 0.4461 0.7074 0.9197; neighbours 1 P at 1.54 Å, 1 Mo at 2.04 Å, 1 Ba at 2.90 Å
O ×4 at 0.0630 0.2101 0.6660; neighbours 1 P at 1.54 Å, 1 Li at 2.05 Å, 1 Mo at 2.06 Å
O ×4 at 0.9426 0.8344 0.9234; neighbours 1 P at 1.54 Å, 1 Mo at 2.08 Å, 1 Ba at 2.78 Å
O ×4 at 0.6300 0.8288 0.9283; neighbours 1 P at 1.52 Å, 1 Mo at 2.03 Å
O ×4 at 0.1288 0.6809 0.4227; neighbours 1 P at 1.52 Å, 1 Mo at 2.01 Å
O ×4 at 0.7612 0.6877 0.5092; neighbours 1 Mo at 1.68 Å, 1 Ba at 3.08 Å
O ×4 at 0.3641 0.1978 0.8300; neighbours 1 P at 1.55 Å, 1 Mo at 2.03 Å, 1 Ba at 3.17 Å
O ×4 at 0.1442 0.8046 0.6685; neighbours 1 P at 1.51 Å, 1 Mo at 2.01 Å
O ×4 at 0.9821 0.4921 0.7427; neighbours 1 P at 1.50 Å, 1 Li at 1.80 Å, 1 Ba at 2.82 Å
O ×4 at 0.0326 0.5356 0.9444; neighbours 1 P at 1.51 Å, 1 Li at 1.88 Å, 1 Ba at 2.66 Å
O ×4 at 0.7175 0.4408 0.7624; neighbours 1 P at 1.55 Å, 1 Mo at 2.07 Å, 1 Ba at 2.99 Å
O ×4 at 0.6937 0.2030 0.7312; neighbours 1 Mo at 1.68 Å, 1 Ba at 3.08 Å
O ×4 at 0.7967 0.9262 0.0251; neighbours 1 P at 1.56 Å, 1 Mo at 2.10 Å, 2 Ba at 2.84–3.18 Å
O ×4 at 0.1914 0.3276 0.7602; neighbours 1 Mo at 1.68 Å, 1 Li at 2.01 Å
O ×4 at 0.7973 0.9292 0.5009; neighbours 1 P at 1.57 Å, 1 Mo at 2.11 Å, 2 Ba at 2.84–2.93 Å
O ×4 at 0.9475 0.8057 0.5765; neighbours 1 P at 1.53 Å, 1 Mo at 2.02 Å
O ×4 at 0.5706 0.3391 0.6623; neighbours 1 P at 1.52 Å, 1 Mo at 2.07 Å, 1 Ba at 3.55 Å
O ×4 at 0.3789 0.1696 0.3226; neighbours 1 P at 1.52 Å, 1 Mo at 2.02 Å, 1 Ba at 3.60 Å
O ×4 at 0.1213 0.7773 0.1779; neighbours 1 P at 1.54 Å, 1 Mo at 2.02 Å, 1 Ba at 2.87 Å
O ×4 at 0.7443 0.0179 0.1336; neighbours 1 P at 1.51 Å, 1 Li at 1.83 Å, 1 Ba at 2.63 Å
O ×4 at 0.4473 0.8096 0.3247; neighbours 1 P at 1.54 Å, 1 Mo at 2.03 Å, 1 Ba at 3.32 Å
O ×4 at 0.2235 0.0913 0.7232; neighbours 1 P at 1.57 Å, 1 Mo at 2.09 Å, 1 Li at 2.27 Å, 1 Ba at 2.83 Å
O ×4 at 0.6358 0.7819 0.0774; neighbours 1 P at 1.52 Å, 1 Mo at 1.98 Å
Volume 644.1 Å³ per formula unit, formation energy -2656 kcal/mol

Na8Zn2Sc2Si3S3O24
Space group P1 (No. 1), 126 atoms in the conventional cell
Cell: a = 8.938 Å, b = 9.009 Å, c = 21.825 Å, α = 89.82 °, β = 89.47 °, γ = 60.72 °
Na: neighbours 5 to 8 O at 2.19–2.97 Å
Sc: neighbours 6 O at 1.93–2.35 Å
Zn: neighbours 4 to 5 O at 1.88–2.33 Å
Si: neighbours 4 O at 1.60–1.66 Å
S: neighbours 4 O at 1.45–1.50 Å
O: neighbours 0 to 1 Si at 1.60–1.66 Å, 0 to 1 Zn at 1.88–2.33 Å, 1 to 4 Na at 2.19–2.97 Å, 0 to 1 S at 1.45–1.50 Å, 0 to 1 Sc at 1.93–2.35 Å
Volume 511.0 Å³ per formula unit, formation energy -2369 kcal/mol

LiVBO4
Space group R3 (No. 146), 126 atoms in the conventional cell
Cell: a = 12.970 Å, c = 8.773 Å
Li ×9 at 0.2017 0.0102 0.2490; neighbours 4 O at 1.89–1.97 Å
Li ×9 at 0.0206 0.8102 0.7568; neighbours 4 O at 1.90–1.99 Å
V ×9 at 0.3128 0.8625 0.5824; neighbours 4 O at 1.77–1.81 Å
V ×9 at 0.0095 0.8045 0.4178; neighbours 4 O at 1.77–1.79 Å
B ×9 at 0.4554 0.3191 0.4157; neighbours 4 O at 1.46–1.48 Å
B ×9 at 0.2049 0.0063 0.5810; neighbours 4 O at 1.46–1.49 Å
O ×9 at 0.2227 0.7765 0.7369; neighbours 1 B at 1.48 Å, 1 V at 1.77 Å, 1 Li at 1.97 Å
O ×9 at 0.4594 0.2476 0.2877; neighbours 1 B at 1.47 Å, 1 V at 1.80 Å, 1 Li at 1.94 Å
O ×9 at 0.3163 0.0020 0.5759; neighbours 1 B at 1.47 Å, 1 V at 1.79 Å, 1 Li at 1.90 Å
O ×9 at 0.2008 0.0639 0.7253; neighbours 1 B at 1.48 Å, 1 V at 1.81 Å, 1 Li at 1.99 Å
O ×9 at 0.1925 0.0672 0.4484; neighbours 1 B at 1.46 Å, 1 V at 1.79 Å, 1 Li at 1.93 Å
O ×9 at 0.3442 0.3248 0.4116; neighbours 1 B at 1.48 Å, 1 V at 1.77 Å, 1 Li at 1.92 Å
O ×9 at 0.1053 0.8811 0.5743; neighbours 1 B at 1.49 Å, 1 V at 1.78 Å, 1 Li at 1.90 Å
O ×9 at 0.0622 0.8600 0.2296; neighbours 1 B at 1.46 Å, 1 V at 1.79 Å, 1 Li at 1.89 Å
Volume 71.0 Å³ per formula unit, formation energy -402 kcal/mol

CaCu2O4
Space group Fd-3m (No. 227), 56 atoms in the conventional cell, origin choice 2
Cell: a = 8.645 Å
Ca ×8 at 0.3750 0.8750 0.3750; neighbours 4 O at 2.16 Å
Cu ×16 at 0.5000 0.0000 0.0000; neighbours 6 O at 2.01 Å
O ×32 at 0.2694 0.9806 0.9806; neighbours 3 Cu at 2.01 Å, 1 Ca at 2.16 Å
Volume 80.7 Å³ per formula unit, formation energy -192 kcal/mol

Li4CrTi3O8
Space group R-3m (No. 166), 48 atoms in the conventional cell
Cell: a = 5.813 Å, c = 14.609 Å
Li ×3 at 0.0000 0.0000 0.5000; neighbours 6 O at 2.14 Å
Li ×9 at 0.5000 0.0000 0.5000; neighbours 6 O at 2.10–2.12 Å
Ti ×9 at 0.1667 0.3333 0.3333; neighbours 6 O at 2.03 Å
Cr ×3 at 0.6667 0.3333 0.3333; neighbours 6 O at 2.01 Å
O ×6 at 0.6667 0.3333 0.5866; neighbours 3 Ti at 2.05 Å, 3 Li at 2.10 Å
O ×18 at 0.1683 0.3365 0.5891; neighbours 1 Cr at 2.01 Å, 2 Ti at 2.03 Å, 3 Li at 2.12–2.14 Å
Volume 142.5 Å³ per formula unit, formation energy -1007 kcal/mol


## Crystal structure (±3 kJ/mol per atom)

TlBeAsO4
Space group Pna2_1 (No. 33), 28 atoms in the conventional cell
Cell: a = 9.807 Å, b = 8.149 Å, c = 4.897 Å
Be ×4 at 0.8576 0.6255 0.9684
Tl ×4 at 0.5460 0.3589 0.9739
As ×4 at 0.8333 0.4234 0.4684
O ×4 at 0.7090 0.2982 0.5730
O ×4 at 0.8082 0.4657 0.1370
O ×4 at 0.9823 0.3290 0.5232
O ×4 at 0.8238 0.5996 0.6472
Volume 97.8 Å³ per formula unit, formation energy -1282 kJ/mol